Mixtures of solids and their lowest-energy products at 0 K (computed, from a machine-learned potential)

FeBr2 + ScBr3: no products of lower energy found
4 NaF + 2 CrF3 = Na3CrF6 + NaCrF4   -120 ± 11 kJ/mol
3 ReO2 + 4 Cr = 3 Re + 2 Cr2O3   -928 ± 20 kJ/mol
AcCl3 + Ni: no products of lower energy found

* * *

20 Tb2Se3 + 9 Np2Se5 -> 6 Np3Se5 + 5 Tb8Se15   -0.26 ± 1.2 eV
Tl2Te + 2 Li -> 2 Tl + Li2Te   -2.85 ± 0.19 eV
6 CeO2 + 2 Ac -> Ac2O3 + 3 Ce2O3   -5.96 ± 0.4 eV

* * *

Lu2Te3 + TiTe2: no products of lower energy found

DyF3 + NdF3: no products of lower energy found

Tm2S3 + Hg: no products of lower energy found

PtI4 + MnI2: no products of lower energy found

GdCl3 + GaCl3: no products of lower energy found

EuO + Al2O3 ⟶ EuAl2O4
Formation energies (eV): EuO -6.18; Al2O3 -17.46; EuAl2O4 -24.17.
ΔE = 1×(-24.17) − 1×(-6.18) − 1×(-17.46) = -0.53 ± 0.12 eV

3 CdTe + 2 Pu ⟶ 3 Cd + Pu2Te3
Formation energies (eV): CdTe -1.063; Pu 0.000; Cd 0.000; Pu2Te3 -7.236.
ΔE = 3×(0.000) + 1×(-7.236) − 3×(-1.063) − 2×(0.000) ≈ -4.05 ± 0.3 eV

Tm2O3 + Sm: no products of lower energy found

Y2Se3 + Rh2Se3: no products of lower energy found

ZnI2 + CoI2: no products of lower energy found

* * *

TaI5 + CrI3: no products of lower energy found

SbI3 + 2 Rh ⟶ RhI3 + RhSb
Formation energies (kcal/mol): SbI3 −30.22; Rh 0.00; RhI3 −30.78; RhSb −25.92.
ΔE = 1×(−30.78) + 1×(−25.92) − 1×(−30.22) − 2×(0.00) ≈ −26 ± 3 kcal/mol

5 Pr2Se3 + 12 NiSe ⟶ 4 Ni3Se2 + Pr10Se19
Formation energies (kcal/mol): Pr2Se3 −255; NiSe −19; Ni3Se2 −44; Pr10Se19 −1328.
ΔE = 4×(−44) + 1×(−1328) − 5×(−255) − 12×(−19) = −1 ± 30 kcal/mol

UF6 + 6 Cs ⟶ U + 6 CsF
Formation energies (kcal/mol): UF6 −534.1; Cs 0.0; U 0.0; CsF −132.7.
ΔE = 1×(0.0) + 6×(−132.7) − 1×(−534.1) − 6×(0.0) ≈ −262 ± 6 kcal/mol

20 Fe2O3 + 24 Np ⟶ 31 Fe + 3 Fe3O4 + 24 NpO2
Formation energies (kcal/mol): Fe2O3 −198; Np 0; Fe 0; Fe3O4 −269; NpO2 −254.
ΔE = 31×(0) + 3×(−269) + 24×(−254) − 20×(−198) − 24×(0) = −2943 ± 18 kcal/mol

ThCl4 + EuCl3: no products of lower energy found

XeF2 + UF6: no products of lower energy found

AcI3 + Ni: no products of lower energy found